# Crystal structures (calculated, from a machine-learned potential, ±0.03 eV per atom)

### Sb5IO7
Space group Pnn2 (No. 34), 52 atoms in the conventional cell
Cell: a = 11.516 Å, b = 12.635 Å, c = 6.718 Å
Sb ×4 at 0.1566 0.7699 0.9760; neighbours 3 O at 1.95–2.07 Å
Sb ×4 at 0.1815 0.2440 0.9282; neighbours 3 O at 1.96–2.03 Å
Sb ×4 at 0.0126 0.7552 0.4450; neighbours 3 O at 1.95–2.06 Å
Sb ×4 at 0.8272 0.9447 0.2897; neighbours 3 O at 1.96–2.00 Å
Sb ×4 at 0.8290 0.5451 0.2768; neighbours 3 O at 1.96–2.01 Å
I ×2 at 0.0000 0.0000 0.7434
I ×2 at 0.0000 0.5000 0.8210
O ×4 at 0.1645 0.7543 0.2827; neighbours 3 Sb at 2.03–2.07 Å
O ×4 at 0.7903 0.8270 0.4777; neighbours 2 Sb at 1.97–2.00 Å
O ×4 at 0.7590 0.6089 0.5177; neighbours 2 Sb at 1.95–1.98 Å
O ×4 at 0.7508 0.3784 0.5615; neighbours 2 Sb at 1.96 Å
O ×4 at 0.7503 0.1635 0.6309; neighbours 2 Sb at 1.96–2.01 Å
O ×4 at 0.9682 0.8576 0.2336; neighbours 2 Sb at 1.99 Å
O ×4 at 0.9712 0.6304 0.2907; neighbours 2 Sb at 1.95–1.96 Å
Volume 244.4 Å³ per formula unit, formation energy −17.78 eV per formula unit

### Li3CrTi2O6
Space group P-1 (No. 2), 48 atoms in the conventional cell
Cell: a = 6.585 Å, b = 6.587 Å, c = 10.484 Å, α = 93.66 °, β = 107.90 °, γ = 96.99 °
Li ×2 at 0.3705 0.8825 0.8738; neighbours 6 O at 2.08–2.19 Å
Li ×2 at 0.8764 0.3708 0.3776; neighbours 6 O at 2.08–2.18 Å
Li ×2 at 0.7003 0.2117 0.8750; neighbours 6 O at 2.04–2.20 Å
Li ×2 at 0.9488 0.4648 0.1245; neighbours 6 O at 2.03–2.22 Å
Li ×2 at 0.2014 0.7143 0.3756; neighbours 6 O at 2.08–2.20 Å
Li ×2 at 0.4502 0.9607 0.6247; neighbours 6 O at 2.03–2.21 Å
Ti ×2 at 0.8261 0.8245 0.9865; neighbours 6 O at 2.01–2.13 Å, 2 Ti at 2.65–2.75 Å
Ti ×2 at 0.0871 0.0790 0.2447; neighbours 6 O at 1.99–2.06 Å, 2 Ti at 2.75–2.83 Å
Ti ×2 at 0.3452 0.3401 0.5051; neighbours 6 O at 1.96–2.06 Å, 1 Ti at 2.78 Å
Ti ×2 at 0.5914 0.5972 0.7589; neighbours 6 O at 2.02–2.11 Å, 2 Ti at 2.65–2.83 Å
Cr ×1 at 0.5000 0.5000 0.0000; neighbours 6 O at 1.99–2.00 Å
Cr ×2 at 0.7520 0.7505 0.2498; neighbours 6 O at 1.99–2.02 Å
Cr ×1 at 0.0000 0.0000 0.5000; neighbours 6 O at 2.00 Å
O ×2 at 0.7615 0.5177 0.9399; neighbours 1 Cr at 2.00 Å, 2 Ti at 2.01 Å, 3 Li at 2.03–2.20 Å
O ×2 at 0.0088 0.7781 0.1863; neighbours 1 Cr at 1.99 Å, 2 Ti at 1.99–2.13 Å, 3 Li at 2.08–2.20 Å
O ×2 at 0.2580 0.0320 0.4372; neighbours 1 Cr at 2.00 Å, 2 Ti at 2.05 Å, 3 Li at 2.10–2.21 Å
O ×2 at 0.5077 0.2822 0.6858; neighbours 2 Ti at 1.96–2.11 Å, 1 Cr at 2.02 Å, 3 Li at 2.11–2.20 Å
O ×2 at 0.1007 0.8661 0.9382; neighbours 3 Ti at 2.01–2.08 Å, 3 Li at 2.08–2.19 Å
O ×2 at 0.3608 0.0958 0.1916; neighbours 3 Ti at 2.02–2.04 Å, 3 Li at 2.03–2.08 Å
O ×2 at 0.6008 0.3541 0.4356; neighbours 3 Ti at 2.02–2.11 Å, 3 Li at 2.08–2.12 Å
O ×2 at 0.8402 0.6153 0.6820; neighbours 3 Ti at 2.03–2.05 Å, 3 Li at 2.14–2.22 Å
O ×2 at 0.4232 0.2015 0.9360; neighbours 2 Cr at 1.99 Å, 1 Ti at 2.04 Å, 3 Li at 2.11–2.19 Å
O ×2 at 0.6766 0.4485 0.1848; neighbours 2 Cr at 2.00 Å, 1 Ti at 2.02 Å, 3 Li at 2.07–2.19 Å
O ×2 at 0.9255 0.6990 0.4343; neighbours 2 Cr at 2.00 Å, 1 Ti at 2.06 Å, 3 Li at 2.08–2.16 Å
O ×2 at 0.1735 0.9512 0.6854; neighbours 2 Cr at 1.99 Å, 1 Ti at 2.06 Å, 3 Li at 2.10–2.14 Å
Volume 106.8 Å³ per formula unit, formation energy −32.36 eV per formula unit